# Crystal structures (computed, machine-learned potential, ±3 kJ/mol per atom)

### Mg3Fe3P4O16
Space group P1 (No. 1), 26 atoms in the conventional cell
Cell: a = 5.114 Å, b = 7.587 Å, c = 8.268 Å, α = 90.20 °, β = 90.26 °, γ = 94.44 °
Mg ×1; neighbours 6 O at 2.02–2.17 Å
Mg ×1; neighbours 6 O at 2.02–2.15 Å
Mg ×1; neighbours 5 O at 1.96–2.12 Å
Fe ×1; neighbours 5 O at 1.98–2.20 Å
Fe ×1; neighbours 5 O at 1.98–2.20 Å
Fe ×1; neighbours 5 O at 1.99–2.19 Å
P ×1; neighbours 4 O at 1.53–1.55 Å
P ×1; neighbours 4 O at 1.53–1.54 Å
P ×1; neighbours 4 O at 1.53–1.55 Å
P ×1; neighbours 4 O at 1.53–1.55 Å
O ×1; neighbours 1 P at 1.53 Å, 1 Mg at 1.98 Å, 1 Fe at 2.02 Å
O ×1; neighbours 1 P at 1.54 Å, 2 Fe at 2.01–2.05 Å
O ×1; neighbours 1 P at 1.53 Å, 1 Mg at 1.96 Å, 1 Fe at 2.07 Å
O ×1; neighbours 1 P at 1.53 Å, 2 Fe at 2.01–2.05 Å
O ×1; neighbours 1 P at 1.53 Å, 1 Mg at 2.02 Å, 1 Fe at 2.20 Å
O ×1; neighbours 1 P at 1.53 Å, 2 Mg at 2.03–2.12 Å
O ×1; neighbours 1 P at 1.53 Å, 1 Mg at 2.02 Å, 1 Fe at 2.19 Å
O ×1; neighbours 1 P at 1.53 Å, 1 Mg at 2.02 Å, 1 Fe at 2.20 Å
O ×1; neighbours 1 P at 1.55 Å, 1 Fe at 2.06 Å, 1 Mg at 2.15 Å
O ×1; neighbours 1 P at 1.54 Å, 2 Mg at 2.05–2.14 Å
O ×1; neighbours 1 P at 1.55 Å, 1 Fe at 2.07 Å, 1 Mg at 2.14 Å
O ×1; neighbours 1 P at 1.55 Å, 1 Fe at 2.06 Å, 1 Mg at 2.17 Å
O ×1; neighbours 1 P at 1.53 Å, 1 Fe at 1.98 Å, 1 Mg at 2.13 Å
O ×1; neighbours 1 P at 1.53 Å, 2 Mg at 1.98–2.15 Å
O ×1; neighbours 1 P at 1.53 Å, 1 Fe at 1.99 Å, 1 Mg at 2.13 Å
O ×1; neighbours 1 P at 1.53 Å, 1 Fe at 1.98 Å, 1 Mg at 2.15 Å
Volume 319.9 Å³ per formula unit, formation energy -6455 kJ/mol

---

### SnS
Space group F-43m (No. 216), 8 atoms in the conventional cell
Cell: a = 6.413 Å
Sn ×4; neighbours 4 S at 2.78 Å
S ×4; neighbours 4 Sn at 2.78 Å
Volume 65.9 Å³ per formula unit, formation energy -13 kJ/mol

---

### Li7CoMn4O12
Space group P2 (No. 3), 24 atoms in the conventional cell
Cell: a = 5.037 Å, b = 8.428 Å, c = 5.064 Å, β = 111.15 °
Li ×1; neighbours 6 O at 2.04–2.22 Å
Li ×1; neighbours 6 O at 2.05–2.12 Å
Li ×1; neighbours 6 O at 2.04–2.25 Å
Li ×1; neighbours 6 O at 1.99–2.15 Å
Li ×1; neighbours 6 O at 2.04–2.10 Å
Li ×1; neighbours 6 O at 1.98–2.23 Å
Li ×1; neighbours 6 O at 2.00–2.13 Å
Mn ×1; neighbours 6 O at 1.85–1.94 Å
Mn ×1; neighbours 6 O at 1.86–1.96 Å
Mn ×1; neighbours 6 O at 1.90–2.13 Å
Mn ×1; neighbours 6 O at 1.92–2.14 Å
Co ×1; neighbours 6 O at 1.91–1.96 Å
O ×2; neighbours 1 Mn at 1.85 Å, 1 Co at 1.96 Å, 4 Li at 1.98–2.22 Å
O ×2; neighbours 1 Mn at 1.86 Å, 1 Co at 1.91 Å, 4 Li at 2.04–2.13 Å
O ×2; neighbours 2 Mn at 1.90–1.92 Å, 4 Li at 1.99–2.25 Å
O ×2; neighbours 3 Mn at 1.92–2.13 Å, 3 Li at 2.04–2.13 Å
O ×2; neighbours 3 Mn at 1.94–2.14 Å, 3 Li at 2.04–2.15 Å
O ×2; neighbours 1 Co at 1.94 Å, 2 Mn at 1.94–1.96 Å, 3 Li at 2.10–2.23 Å
Volume 200.5 Å³ per formula unit, formation energy -4864 kJ/mol

---

### Pb3Fe2F12
Space group P-1 (No. 2), 34 atoms in the conventional cell
Cell: a = 7.339 Å, b = 7.541 Å, c = 9.770 Å, α = 110.20 °, β = 107.88 °, γ = 95.82 °
Fe ×2; neighbours 6 F at 1.88–1.98 Å
Fe ×2; neighbours 6 F at 1.91–1.95 Å
Pb ×2; neighbours 7 F at 2.32–2.75 Å
Pb ×2; neighbours 8 F at 2.38–2.97 Å
Pb ×2; neighbours 8 F at 2.33–2.94 Å
F ×2; neighbours 3 Pb at 2.32–2.44 Å
F ×2; neighbours 4 Pb at 2.39–2.94 Å
F ×2; neighbours 1 Fe at 1.88 Å, 2 Pb at 2.55–2.68 Å
F ×2; neighbours 1 Fe at 1.96 Å, 3 Pb at 2.52–2.94 Å
F ×2; neighbours 1 Fe at 1.89 Å, 2 Pb at 2.41–2.83 Å
F ×2; neighbours 1 Fe at 1.92 Å, 2 Pb at 2.43–2.74 Å
F ×2; neighbours 1 Fe at 1.91 Å, 2 Pb at 2.57–2.70 Å
F ×2; neighbours 1 Fe at 1.91 Å, 2 Pb at 2.58–2.75 Å
F ×2; neighbours 1 Fe at 1.91 Å, 1 Pb at 2.33 Å
F ×2; neighbours 2 Fe at 1.95–1.98 Å
F ×2; neighbours 2 Fe at 1.94–1.96 Å, 1 Pb at 2.97 Å
F ×2; neighbours 1 Fe at 1.90 Å, 1 Pb at 2.51 Å
Volume 234.9 Å³ per formula unit, formation energy -4053 kJ/mol